Crystal structures (computed, from a machine-learned potential, ±0.7 kcal/mol per atom)

Cr5P4O16
Space group P-1 (No. 2), 25 atoms in the conventional cell
Cell: a = 5.070 Å, b = 7.913 Å, c = 8.108 Å, α = 112.80 °, β = 92.07 °, γ = 98.86 °
Cr ×1 at 0.0000 0.0000 0.0000
Cr ×2 at 0.1113 0.2518 0.7667
Cr ×2 at 0.6352 0.4124 0.6568
P ×2 at 0.1380 0.1941 0.4236
P ×2 at 0.6387 0.3070 0.0298
O ×2 at 0.3378 0.2467 0.9633
O ×2 at 0.7988 0.3423 0.8840
O ×2 at 0.3369 0.1706 0.5626
O ×2 at 0.0504 0.0066 0.2631
O ×2 at 0.9102 0.2509 0.5457
O ×2 at 0.7426 0.1706 0.0892
O ×2 at 0.3274 0.5001 0.8059
O ×2 at 0.2583 0.3408 0.3617
Volume 294.6 Å³ per formula unit, formation energy -1372 kcal/mol

---

Pb3Cr2P4O16
Space group P4_12_12 (No. 92), 100 atoms in the conventional cell
Cell: a = 8.933 Å, c = 16.497 Å
Cr ×8 at 0.2653 0.5007 0.8789
P ×8 at 0.2731 0.4551 0.6799
P ×8 at 0.0045 0.7252 0.3286
Pb ×8 at 0.6549 0.9240 0.2349
Pb ×4 at 0.1349 0.1349 0.0000
O ×8 at 0.8796 0.1777 0.0653
O ×8 at 0.4129 0.1315 0.3690
O ×8 at 0.1727 0.6275 0.1327
O ×8 at 0.3852 0.0957 0.9333
O ×8 at 0.4169 0.6636 0.8732
O ×8 at 0.7138 0.4537 0.4967
O ×8 at 0.1484 0.9262 0.1199
O ×8 at 0.9857 0.7299 0.0127
Volume 329.1 Å³ per formula unit, formation energy -1319 kcal/mol

---

CrSb3P6O24
Space group R3 (No. 146), 102 atoms in the conventional cell
Cell: a = 8.238 Å, c = 22.045 Å
Cr ×3 at 0.3333 0.6667 0.8141
Sb ×3 at 0.0000 0.0000 0.8517
Sb ×3 at 0.6667 0.3333 0.9756
Sb ×3 at 0.6667 0.3333 0.6908
P ×9 at 0.3365 0.9521 0.9145
P ×9 at 0.7117 0.9990 0.7511
O ×9 at 0.9944 0.8014 0.6903
O ×9 at 0.1366 0.9166 0.9023
O ×9 at 0.4634 0.1647 0.9234
O ×9 at 0.4156 0.8868 0.8658
O ×9 at 0.8650 0.0863 0.8008
O ×9 at 0.5599 0.8052 0.7643
O ×9 at 0.6386 0.1367 0.7450
O ×9 at 0.1434 0.4623 0.9761
Volume 431.8 Å³ per formula unit, formation energy -1734 kcal/mol
Same arrangement of atoms: VSb3P6O24, CoNb3P6O24, FeSb3P6O24, CoSb3P6O24

---

CrTi3Sb2P6O24
Space group R3 (No. 146), 108 atoms in the conventional cell
Cell: a = 8.613 Å, c = 22.091 Å
Ti ×3 at 0.0000 0.0000 0.8542
Ti ×3 at 0.6667 0.3333 0.9867
Ti ×3 at 0.6667 0.3333 0.6874
Cr ×3 at 0.3333 0.6667 0.8176
Sb ×3 at 0.3333 0.6667 0.6839
Sb ×3 at 0.6667 0.3333 0.8507
P ×9 at 0.6187 0.6631 0.9147
P ×9 at 0.2909 0.2955 0.7492
O ×9 at 0.7853 0.9711 0.6913
O ×9 at 0.8044 0.8269 0.9116
O ×9 at 0.5068 0.6315 0.8583
O ×9 at 0.6465 0.4929 0.9158
O ×9 at 0.2011 0.1976 0.8063
O ×9 at 0.3023 0.4867 0.7510
O ×9 at 0.4807 0.3300 0.7459
O ×9 at 0.3371 0.8673 0.9734
Volume 473.1 Å³ per formula unit, formation energy -2075 kcal/mol
Same arrangement of atoms: CoFe3Sb2P6O24

---

CrV3Sb2P6O24
Space group P1 (No. 1), 36 atoms in the conventional cell
Cell: a = 8.447 Å, b = 8.454 Å, c = 8.869 Å, α = 90.04 °, β = 118.35 °, γ = 119.87 °
V ×1 at 0.7026 0.3526 0.0490
V ×1 at 0.2907 0.1448 0.4373
V ×1 at 0.2906 0.6454 0.9377
Cr ×1 at 0.6975 0.8491 0.5458
Sb ×1 at 0.9607 0.9790 0.9410
Sb ×1 at 0.9660 0.4842 0.4498
P ×1 at 0.2174 0.7504 0.2556
P ×1 at 0.7898 0.0399 0.2570
P ×1 at 0.5039 0.4665 0.2538
P ×1 at 0.5031 0.5420 0.7549
P ×1 at 0.2125 0.9607 0.7528
P ×1 at 0.7902 0.2494 0.7509
O ×1 at 0.5825 0.8952 0.0836
O ×1 at 0.3900 0.4972 0.0775
O ×1 at 0.1859 0.6813 0.0812
O ×1 at 0.2207 0.9306 0.2636
O ×1 at 0.4004 0.7597 0.4234
O ×1 at 0.0075 0.5892 0.2528
O ×1 at 0.9802 0.0491 0.2704
O ×1 at 0.8340 0.2467 0.2519
O ×1 at 0.3665 0.3774 0.5876
O ×1 at 0.6623 0.4181 0.2489
O ×1 at 0.6868 0.7242 0.7417
O ×1 at 0.2011 0.9790 0.5800
O ×1 at 0.7833 0.0260 0.4251
O ×1 at 0.3385 0.2918 0.2695
O ×1 at 0.3658 0.5998 0.7674
O ×1 at 0.6638 0.6429 0.4191
O ×1 at 0.1677 0.7665 0.7695
O ×1 at 0.0169 0.9614 0.7417
O ×1 at 0.9949 0.3988 0.7610
O ×1 at 0.5919 0.2126 0.5809
O ×1 at 0.7788 0.0541 0.7429
O ×1 at 0.8026 0.2888 0.9243
O ×1 at 0.6434 0.5208 0.9292
O ×1 at 0.4096 0.1250 0.9213
Volume 459.4 Å³ per formula unit, formation energy -1967 kcal/mol

---

CrSnP2O8
Space group P2_1/m (No. 11), 24 atoms in the conventional cell
Cell: a = 4.897 Å, b = 5.954 Å, c = 9.875 Å, β = 91.30 °
Cr ×2 at 0.0887 0.7500 0.2209
Sn ×2 at 0.5682 0.2500 0.2811
P ×2 at 0.1296 0.2500 0.0935
P ×2 at 0.6127 0.7500 0.4120
O ×2 at 0.8451 0.7500 0.0564
O ×2 at 0.8286 0.2500 0.1305
O ×2 at 0.3088 0.7500 0.3921
O ×2 at 0.3122 0.2500 0.4362
O ×4 at 0.2870 0.0532 0.1660
O ×4 at 0.7506 0.9559 0.3434
Volume 143.9 Å³ per formula unit, formation energy -633 kcal/mol